# Average voltages against Mg, lowest structures at 0 K (computed, machine-learned potential, ±0.14 V)

composition without Mg: Na2Ni2O5, Na2Ni5O10
step: Na2Ni2O5 to Na4MgNi4O10, Na2Ni5O10 to Na2MgNi5O10
Mg per unit of it: 0 to 0.5, 0 to 1
voltage against Mg metal (V): 3.44, 2.73


# Crystal structures (±1.2 kcal/mol per atom)

NaMg14Ni
Space group P-6m2 (No. 187), 16 atoms in the conventional cell
Cell: a = 6.311 Å, c = 10.113 Å
Na ×1 at 0.0000 0.0000 0.5000
Mg ×3 at 0.9920 0.4960 0.0000
Mg ×3 at 0.0065 0.5032 0.5000
Mg ×6 at 0.1617 0.8383 0.2314
Mg ×2 at 0.6667 0.3333 0.2565
Ni ×1 at 0.0000 0.0000 0.0000
Volume 348.8 Å³ per formula unit, formation energy 20 kcal/mol
Same arrangement of atoms: Mg14NbV, CaMg14Hf, Mg14CeY, Mg14FeCd

---

Ag2GdNb5O15
Space group Cm (No. 8), 92 atoms in the conventional cell
Cell: a = 17.818 Å, b = 17.515 Å, c = 3.887 Å, β = 90.32 °
Gd ×4 at 0.2530 0.7506 0.4911
Nb ×2 at 0.5089 0.5000 0.0606
Nb ×2 at 0.9924 0.5000 0.9432
Nb ×4 at 0.6882 0.3926 0.9898
Nb ×4 at 0.8231 0.1041 0.9893
Nb ×4 at 0.1106 0.6780 0.9974
Nb ×4 at 0.4000 0.8116 0.0057
Ag ×4 at 0.5342 0.6734 0.5088
Ag ×2 at 0.8325 0.5000 0.3654
Ag ×2 at 0.6691 0.0000 0.3073
O ×4 at 0.6849 0.3796 0.5110
O ×4 at 0.8075 0.1207 0.5061
O ×4 at 0.1093 0.6964 0.5090
O ×4 at 0.3801 0.8011 0.5108
O ×4 at 0.9979 0.7256 0.0120
O ×2 at 0.7844 0.0000 0.0167
O ×2 at 0.7163 0.5000 0.0224
O ×2 at 0.5005 0.5000 0.5234
O ×2 at 0.9845 0.5000 0.4844
O ×4 at 0.7864 0.3558 0.0286
O ×4 at 0.7062 0.1375 0.0183
O ×4 at 0.1649 0.7792 0.0131
O ×4 at 0.3274 0.7193 0.0070
O ×4 at 0.0765 0.9152 0.0197
O ×4 at 0.4216 0.5797 0.0081
O ×4 at 0.0696 0.5775 0.0073
O ×4 at 0.9166 0.4170 0.0042
Volume 303.3 Å³ per formula unit, formation energy -1383 kcal/mol

---

CaYGa3O7
Space group Cmm2 (No. 35), 48 atoms in the conventional cell
Cell: a = 11.020 Å, b = 11.094 Å, c = 5.152 Å
Ca ×4 at 0.0000 0.1599 0.5172
Y ×4 at 0.1600 0.5000 0.4848
Ga ×4 at 0.2500 0.2500 0.9998
Ga ×4 at 0.0000 0.3563 0.9622
Ga ×4 at 0.3531 0.5000 0.0394
O ×8 at 0.1251 0.2859 0.7842
O ×8 at 0.2748 0.6222 0.2171
O ×4 at 0.0000 0.3709 0.3104
O ×4 at 0.3475 0.5000 0.6920
O ×2 at 0.0000 0.0000 0.1997
O ×2 at 0.0000 0.5000 0.7831
Volume 157.5 Å³ per formula unit, formation energy -776 kcal/mol

---

ZnSn2O4
Space group P1 (No. 1), 42 atoms in the conventional cell
Cell: a = 6.200 Å, b = 6.239 Å, c = 19.225 Å, α = 81.53 °, β = 80.74 °, γ = 60.78 °
Zn ×1 at 0.5088 0.8112 0.1478
Zn ×1 at 0.0908 0.4272 0.3275
Zn ×1 at 0.6010 0.9518 0.3094
Zn ×1 at 0.1634 0.9052 0.7592
Zn ×1 at 0.4112 0.1743 0.9891
Zn ×1 at 0.7283 0.2614 0.5662
Sn ×1 at 0.9990 0.3231 0.1464
Sn ×1 at 0.0036 0.8134 0.1612
Sn ×1 at 0.2982 0.8327 0.5711
Sn ×1 at 0.5078 0.3244 0.1458
Sn ×1 at 0.5719 0.3263 0.4263
Sn ×1 at 0.0795 0.4093 0.6518
Sn ×1 at 0.1892 0.8879 0.3360
Sn ×1 at 0.6271 0.3832 0.8561
Sn ×1 at 0.8718 0.7350 0.4888
Sn ×1 at 0.6277 0.8783 0.8552
Sn ×1 at 0.1215 0.3837 0.8561
Sn ×1 at 0.0814 0.8406 0.9819
O ×1 at 0.3381 0.6687 0.0955
O ×1 at 0.1614 0.4478 0.2066
O ×1 at 0.3536 0.1843 0.0875
O ×1 at 0.8747 0.6696 0.0969
O ×1 at 0.9177 0.2383 0.3573
O ×1 at 0.1533 0.9866 0.2007
O ×1 at 0.1857 0.0208 0.6631
O ×1 at 0.6567 0.4630 0.2000
O ×1 at 0.8628 0.1561 0.0920
O ×1 at 0.9568 0.7748 0.3097
O ×1 at 0.4278 0.2565 0.3519
O ×1 at 0.6395 0.9859 0.2020
O ×1 at 0.9786 0.7278 0.8064
O ×1 at 0.3911 0.4587 0.6055
O ×1 at 0.9333 0.9075 0.5634
O ×1 at 0.7707 0.5353 0.9132
O ×1 at 0.2291 0.6685 0.4310
O ×1 at 0.9760 0.2245 0.8089
O ×1 at 0.4817 0.7240 0.8054
O ×1 at 0.9499 0.4171 0.5559
O ×1 at 0.7254 0.0504 0.9229
O ×1 at 0.2887 0.4889 0.9225
O ×1 at 0.4767 0.2286 0.8038
O ×1 at 0.2877 0.0477 0.9225
Volume 106.4 Å³ per formula unit, formation energy -262 kcal/mol


# Polymorphs of Na2MgNi5O10 (±3 kcal/mol)

1) P1, 180.9 Å³ per formula unit, energy above the lowest 11.1 kcal/mol; a = 4.875 Å, b = 6.101 Å, c = 6.646 Å, α = 107.1 °, β = 95.8 °, γ = 103.2 °
   Na: 6 O at 2.21–2.32 Å
   Mg: 6 O at 2.09–2.24 Å
   Ni: 6 O at 1.85–2.26 Å
   O: 3 Ni at 1.85–2.26 Å, 0 to 1 Mg at 2.09–2.24 Å, 1 to 2 Na at 2.21–2.32 Å
2) P1, 180.5 Å³ per formula unit, energy above the lowest 2.3 kcal/mol; a = 4.971 Å, b = 6.049 Å, c = 6.686 Å, α = 107.4 °, β = 97.6 °, γ = 105.0 °
   Na: 6 O at 2.24–2.31 Å
   Mg: 6 O at 2.08–2.26 Å
   Ni: 6 O at 1.85–2.13 Å
   O: 3 Ni at 1.85–2.13 Å, 0 to 1 Mg at 2.08–2.26 Å, 0 to 2 Na at 2.24–2.31 Å
3) P-1, 182.7 Å³ per formula unit, energy above the lowest 0.0 kcal/mol; a = 4.889 Å, b = 6.109 Å, c = 6.800 Å, α = 108.8 °, β = 99.4 °, γ = 101.4 °
   Na: 7 O at 2.18–3.05 Å
   Mg: 6 O at 2.09–2.23 Å
   Ni: 6 O at 1.85–2.23 Å
   O: 3 Ni at 1.85–2.23 Å, 0 to 1 Mg at 2.09–2.23 Å, 1 to 2 Na at 2.18–3.05 Å


# Polymorphs of Na8MgNi2O8 (±7 meV/atom)

1) P1, 255.3 Å³ per formula unit, relative energy 42 meV/atom
   Na: 4 to 5 O at 2.22–2.99 Å
   Mg: 4 O at 1.89–2.10 Å
   Ni: 4 O at 1.76–1.93 Å
   O: 1 Ni at 1.76–1.93 Å, 3 to 6 Na at 2.22–2.99 Å, 0 to 1 Mg at 1.89–2.10 Å

2) P1, 251.5 Å³ per formula unit, relative energy 22 meV/atom
   Na: 4 to 5 O at 2.20–2.91 Å
   Mg: 4 O at 1.97–2.08 Å
   Ni: 4 O at 1.77–1.94 Å
   O: 1 Ni at 1.77–1.94 Å, 4 to 6 Na at 2.20–2.91 Å, 0 to 1 Mg at 1.97–2.08 Å

3) P1, 254.7 Å³ per formula unit, relative energy 1 meV/atom
   Na: 4 to 5 O at 2.19–2.93 Å
   Mg: 4 O at 1.94–2.03 Å
   Ni: 4 O at 1.80–1.95 Å
   O: 1 Ni at 1.80–1.95 Å, 4 to 6 Na at 2.19–2.93 Å, 0 to 1 Mg at 1.94–2.03 Å

4) P1, 252.7 Å³ per formula unit, relative energy 0 meV/atom
   Na: 4 to 5 O at 2.15–2.92 Å
   Mg: 4 O at 1.96–2.02 Å
   Ni: 4 O at 1.81–1.93 Å
   O: 1 Ni at 1.81–1.93 Å, 3 to 6 Na at 2.15–2.92 Å, 0 to 1 Mg at 1.96–2.02 Å


# Polymorphs of NaNiO2 (±3 kJ/mol)

a) P4/mmm, 43.7 Å³ per formula unit, energy above the lowest 125.3 kJ/mol
   Na: 8 O at 2.45 Å
   Ni: 4 O at 1.83 Å
   O: 2 Ni at 1.83 Å, 4 Na at 2.45 Å
b) C2/m, 38.9 Å³ per formula unit, energy above the lowest 0.0 kJ/mol
   Na: 6 O at 2.31–2.34 Å
   Ni: 6 O at 1.90–2.16 Å
   O: 3 Ni at 1.90–2.16 Å, 3 Na at 2.31–2.34 Å
c) P2_1/c, 38.9 Å³ per formula unit, energy above the lowest 2.3 kJ/mol
   Na: 6 O at 2.26–2.42 Å
   Ni: 6 O at 1.90–2.11 Å
   O: 3 Ni at 1.90–2.11 Å, 3 Na at 2.26–2.42 Å
d) Cmcm, 39.1 Å³ per formula unit, energy above the lowest 5.4 kJ/mol
   Na: 6 O at 2.32–2.35 Å
   Ni: 6 O at 1.90–2.16 Å
   O: 3 Ni at 1.90–2.16 Å, 3 Na at 2.32–2.35 Å
e) C2/c, 38.9 Å³ per formula unit, energy above the lowest 10.8 kJ/mol
   Na: 6 O at 2.32–2.34 Å
   Ni: 6 O at 1.89–2.10 Å
   O: 3 Ni at 1.89–2.10 Å, 3 Na at 2.32–2.34 Å
f) P-1, 39.0 Å³ per formula unit, energy above the lowest 7.4 kJ/mol
   Na: 6 O at 2.28–2.41 Å
   Ni: 6 O at 1.89–2.15 Å
   O: 3 Ni at 1.89–2.15 Å, 3 Na at 2.28–2.41 Å


# Polymorphs of Na4MgNi2O6 (±8 kJ/mol)

A) Cm, 150.4 Å³ per formula unit, energy above the lowest 48.9 kJ/mol
   Na: 4 to 8 O at 2.14–2.98 Å
   Mg: 4 O at 1.90–2.00 Å
   Ni: 5 O at 1.87–2.03 Å
   O: 0 to 1 Mg at 1.90–2.00 Å, 3 to 6 Na at 2.14–2.98 Å, 0 to 2 Ni at 1.87–2.03 Å

B) P-1, 148.1 Å³ per formula unit, energy above the lowest 60.3 kJ/mol
   Na: 4 to 6 O at 2.08–2.62 Å
   Mg: 6 O at 1.89–2.36 Å
   Ni: 5 O at 1.89–2.20 Å
   O: 1 to 2 Ni at 1.89–2.20 Å, 3 to 4 Na at 2.08–2.62 Å, 1 Mg at 1.89–2.36 Å

C) Cm, 156.1 Å³ per formula unit, energy above the lowest 101.3 kJ/mol
   Na: 4 to 7 O at 2.12–2.82 Å
   Mg: 4 O at 1.87–1.98 Å
   Ni: 5 O at 1.84–2.09 Å
   O: 0 to 1 Mg at 1.87–1.98 Å, 0 to 2 Ni at 1.84–2.09 Å, 3 to 4 Na at 2.12–2.82 Å

D) P1, 156.2 Å³ per formula unit, energy above the lowest 0.0 kJ/mol
   Na: 5 O at 2.17–2.51 Å
   Mg: 5 O at 1.95–2.31 Å
   Ni: 4 to 5 O at 1.84–2.07 Å
   O: 1 to 2 Ni at 1.84–2.07 Å, 0 to 1 Mg at 1.95–2.31 Å, 3 to 4 Na at 2.17–2.51 Å


# Average voltages against Li, lowest structures at 0 K (±0.18 V)

composition without Li  step                      Li per unit of it  voltage against Li metal (V)
Na4Ni5O10               Na4Ni5O10 to Na4LiNi5O10  0 to 1             2.96


# Crystal structures (±0.03 eV per atom)

### Na2NiO2
Space group Cmc2_1 (No. 36), 20 atoms in the conventional cell
Cell: a = 2.814 Å, b = 10.081 Å, c = 8.205 Å
Na ×4; neighbours 4 O at 2.29–2.35 Å
Na ×4; neighbours 5 O at 2.30–2.52 Å
Ni ×4; neighbours 4 O at 1.88 Å
O ×4; neighbours 2 Ni at 1.90 Å, 5 Na at 2.29–2.52 Å
O ×4; neighbours 2 Ni at 1.88 Å, 4 Na at 2.29–2.35 Å
Volume 58.2 Å³ per formula unit, formation energy -7.29 eV per formula unit

---

### NaNi2O3
Space group P2_1 (No. 4), 24 atoms in the conventional cell
Cell: a = 5.148 Å, b = 8.867 Å, c = 5.232 Å, β = 109.48 °
Na ×2; neighbours 6 O at 2.19–2.34 Å
Na ×2; neighbours 6 O at 2.20–2.37 Å
Ni ×2; neighbours 6 O at 2.04–2.28 Å
Ni ×2; neighbours 6 O at 1.88–2.24 Å
Ni ×2; neighbours 6 O at 1.88–2.21 Å
Ni ×2; neighbours 6 O at 2.02–2.14 Å
O ×2; neighbours 4 Ni at 1.88–2.24 Å, 2 Na at 2.24–2.28 Å
O ×2; neighbours 4 Ni at 2.02–2.15 Å, 2 Na at 2.19 Å
O ×2; neighbours 4 Ni at 1.90–2.28 Å, 2 Na at 2.24–2.31 Å
O ×2; neighbours 4 Ni at 1.88–2.21 Å, 2 Na at 2.23–2.25 Å
O ×2; neighbours 4 Ni at 1.92–2.14 Å, 2 Na at 2.33–2.37 Å
O ×2; neighbours 4 Ni at 1.91–2.15 Å, 2 Na at 2.27–2.34 Å
Volume 56.3 Å³ per formula unit, formation energy -7.93 eV per formula unit

---

### Na4Ni2O5
Space group P2_1/c (No. 14), 44 atoms in the conventional cell
Cell: a = 8.989 Å, b = 5.570 Å, c = 12.615 Å, β = 117.49 °
Na ×4; neighbours 5 O at 2.37–2.59 Å
Na ×4; neighbours 5 O at 2.38–2.51 Å
Na ×4; neighbours 6 O at 2.25–2.84 Å
Na ×4; neighbours 6 O at 2.25–2.78 Å
Ni ×4; neighbours 4 O at 1.79–1.87 Å
Ni ×4; neighbours 4 O at 1.78–1.87 Å
O ×4; neighbours 1 Ni at 1.79 Å, 5 Na at 2.25–2.51 Å
O ×4; neighbours 2 Ni at 1.87 Å, 4 Na at 2.40–2.84 Å
O ×4; neighbours 1 Ni at 1.78 Å, 5 Na at 2.25–2.45 Å
O ×4; neighbours 2 Ni at 1.86 Å, 4 Na at 2.34–2.78 Å
O ×4; neighbours 2 Ni at 1.84 Å, 4 Na at 2.45–2.59 Å
Volume 140.1 Å³ per formula unit, formation energy -14.58 eV per formula unit


# Bond lengths by coordination number

bond,neighbours,"average length, median (Å)","average length, middle 80% (Å)",crystals,example
Ni(I)–O,2,1.77,1.77–1.81,14,Na3NiO2
Ni(I)–O,4,2.05,1.95–2.14,5,Mg6NiYO8


{"bond": "Ni(IV)–O", "neighbours": "4", "average length, median (Å)": "1.79", "average length, middle 80% (Å)": "1.76–1.84", "crystals": "5", "example": "Na4NiO4"}
{"bond": "Ni(IV)–O", "neighbours": "5", "average length, median (Å)": "1.85", "average length, middle 80% (Å)": "1.81–1.90", "crystals": "5", "example": "Ni3P4O16"}
{"bond": "Ni(IV)–O", "neighbours": "6", "average length, median (Å)": "1.87", "average length, middle 80% (Å)": "1.85–1.95", "crystals": "59", "example": "Na2Ni2O5"}